# Relaxed crystal structure (calculated, ±0.7 kcal/mol per atom)

Li2NiP2O7
Space group P1 (No. 1), 24 atoms in the conventional cell
Cell: a = 5.334 Å, b = 5.907 Å, c = 10.261 Å, α = 75.73 °, β = 76.37 °, γ = 83.51 °
Li ×1 at 0.6306 0.4278 0.9165; neighbours 4 O at 1.87–2.28 Å
Li ×1 at 0.9436 0.2982 0.6374; neighbours 4 O at 1.87–2.09 Å
Li ×1 at 0.0520 0.6655 0.3509; neighbours 4 O at 1.94–2.03 Å
Li ×1 at 0.4115 0.6957 0.1393; neighbours 3 O at 1.83–1.96 Å
Ni ×1 at 0.8460 0.1434 0.3916; neighbours 3 O at 1.86–1.96 Å, 1 P at 2.13 Å
Ni ×1 at 0.1589 0.8593 0.5790; neighbours 4 O at 1.86–2.30 Å, 1 P at 2.17 Å
P ×1 at 0.4571 0.2787 0.3980; neighbours 3 O at 1.50–1.69 Å, 1 Ni at 2.13 Å
P ×1 at 0.9469 0.5064 0.1090; neighbours 4 O at 1.50–1.69 Å
P ×1 at 0.1493 0.5286 0.8245; neighbours 4 O at 1.49–1.62 Å
P ×1 at 0.5342 0.6917 0.6031; neighbours 3 O at 1.50–1.68 Å, 1 Ni at 2.17 Å
O ×1 at 0.2749 0.2379 0.5376; neighbours 1 P at 1.51 Å, 1 Li at 1.87 Å, 1 Ni at 2.30 Å
O ×1 at 0.8254 0.0218 0.5826; neighbours 1 O at 1.47 Å, 2 Ni at 1.90–1.92 Å, 1 Li at 2.06 Å
O ×1 at 0.4057 0.5189 0.3130; neighbours 1 P at 1.50 Å, 2 Li at 1.83–1.98 Å
O ×1 at 0.9730 0.3643 0.8083; neighbours 1 P at 1.49 Å, 2 Li at 1.93–1.95 Å
O ×1 at 0.0887 0.7857 0.7731; neighbours 1 P at 1.50 Å, 1 Ni at 1.89 Å
O ×1 at 0.4023 0.0761 0.3177; neighbours 1 O at 1.46 Å, 1 P at 1.69 Å
O ×1 at 0.1921 0.4706 0.9766; neighbours 2 P at 1.58–1.69 Å, 1 Li at 2.28 Å
O ×1 at 0.7211 0.5771 0.0388; neighbours 1 P at 1.51 Å, 2 Li at 1.87–1.89 Å
O ×1 at 0.6290 0.8721 0.6788; neighbours 1 O at 1.47 Å, 1 P at 1.65 Å
O ×1 at 0.9352 0.2655 0.2030; neighbours 1 P at 1.51 Å, 1 Ni at 1.86 Å
O ×1 at 0.0365 0.6916 0.1612; neighbours 1 P at 1.50 Å, 2 Li at 1.94–1.96 Å
O ×1 at 0.4475 0.4867 0.7484; neighbours 2 P at 1.62–1.68 Å, 1 Li at 2.12 Å
O ×1 at 0.1704 0.9506 0.3910; neighbours 1 O at 1.46 Å, 2 Ni at 1.86–1.96 Å, 1 Li at 2.03 Å
O ×1 at 0.7681 0.5860 0.5208; neighbours 1 P at 1.50 Å, 2 Li at 2.02–2.09 Å
Volume 152.0 Å³ per formula unit, formation energy -516 kcal/mol

---

# Relaxed crystal structures (±5 kJ/mol per atom)

PtSn
Space group P6_3/mmc (No. 194), 4 atoms in the conventional cell
Cell: a = 4.090 Å, c = 5.429 Å
Sn ×2 at 0.6667 0.3333 0.7500
Pt ×2 at 0.0000 0.0000 0.5000
Volume 39.3 Å³ per formula unit, formation energy -113 kJ/mol

CaSn3P3O13
Space group P1 (No. 1), 40 atoms in the conventional cell
Cell: a = 6.620 Å, b = 7.898 Å, c = 10.903 Å, α = 77.86 °, β = 84.68 °, γ = 79.81 °
Ca ×1 at 0.7545 0.6718 0.7845
Ca ×1 at 0.2471 0.3615 0.2246
Sn ×1 at 0.1991 0.3199 0.7568
Sn ×1 at 0.7784 0.6784 0.2375
Sn ×1 at 0.2972 0.7438 0.5478
Sn ×1 at 0.5016 0.0977 0.0443
Sn ×1 at 0.7089 0.2508 0.4563
Sn ×1 at 0.0139 0.9903 0.9949
P ×1 at 0.2229 0.1739 0.4957
P ×1 at 0.7767 0.8250 0.4991
P ×1 at 0.2682 0.7586 0.2418
P ×1 at 0.7200 0.2361 0.7599
P ×1 at 0.7994 0.3553 0.0930
P ×1 at 0.2243 0.6327 0.9011
O ×1 at 0.8710 0.4444 0.1953
O ×1 at 0.5965 0.8372 0.5953
O ×1 at 0.2632 0.8638 0.3416
O ×1 at 0.6073 0.2754 0.1488
O ×1 at 0.7156 0.7132 0.4076
O ×1 at 0.7722 0.8957 0.1107
O ×1 at 0.2737 0.2910 0.5858
O ×1 at 0.0320 0.7795 0.9156
O ×1 at 0.1833 0.9995 0.5740
O ×1 at 0.8173 0.9999 0.4205
O ×1 at 0.0986 0.6408 0.2639
O ×1 at 0.2175 0.1036 0.8773
O ×1 at 0.5049 0.3407 0.7760
O ×1 at 0.7671 0.4840 0.9738
O ×1 at 0.7442 0.1282 0.6601
O ×1 at 0.4090 0.7114 0.8454
O ×1 at 0.9599 0.7202 0.5708
O ×1 at 0.4039 0.1668 0.3992
O ×1 at 0.4778 0.6353 0.2316
O ×1 at 0.1317 0.5535 0.7987
O ×1 at 0.7551 0.1097 0.8932
O ×1 at 0.2406 0.8762 0.1106
O ×1 at 0.8781 0.3629 0.7396
O ×1 at 0.9784 0.2003 0.0866
O ×1 at 0.0396 0.2764 0.4219
O ×1 at 0.2494 0.4947 0.0188
Volume 273.8 Å³ per formula unit, formation energy -4517 kJ/mol

MgMn2B8O14
Space group Pm (No. 6), 25 atoms in the conventional cell
Cell: a = 6.286 Å, b = 5.081 Å, c = 8.821 Å, β = 102.22 °
Mg ×1 at 0.9088 0.0000 0.0526
Mn ×1 at 0.2692 0.5000 0.3169
Mn ×1 at 0.7458 0.0000 0.7174
B ×1 at 0.8490 0.5000 0.6105
B ×1 at 0.4240 0.0000 0.2578
B ×2 at 0.7591 0.7357 0.3591
B ×2 at 0.2100 0.7609 0.6394
B ×1 at 0.5432 0.5000 0.7302
B ×1 at 0.1180 0.0000 0.3854
O ×1 at 0.1963 0.0000 0.2320
O ×1 at 0.7664 0.5000 0.7529
O ×1 at 0.0953 0.5000 0.6647
O ×1 at 0.1198 0.0000 0.6893
O ×2 at 0.4390 0.2659 0.7141
O ×2 at 0.1951 0.2290 0.4685
O ×1 at 0.8458 0.5000 0.3013
O ×2 at 0.7708 0.2681 0.5221
O ×2 at 0.5257 0.2343 0.2757
O ×1 at 0.8709 0.0000 0.3208
Volume 275.4 Å³ per formula unit, formation energy -5816 kJ/mol

KBa2Re
Space group F-43m (No. 216), 16 atoms in the conventional cell
Cell: a = 8.356 Å
K ×4 at 0.7500 0.2500 0.2500
Ba ×4 at 0.7500 0.2500 0.7500
Ba ×4 at 0.0000 0.0000 0.0000
Re ×4 at 0.5000 0.5000 0.5000
Volume 145.9 Å³ per formula unit, formation energy 504 kJ/mol

LiBa2Cu4EuO8
Space group P1 (No. 1), 16 atoms in the conventional cell
Cell: a = 3.843 Å, b = 3.881 Å, c = 14.179 Å, α = 82.59 °, β = 83.03 °, γ = 89.92 °
Ba ×1 at 0.3330 0.3593 0.2820
Ba ×1 at 0.5609 0.6029 0.7619
Li ×1 at 0.0818 0.7541 0.5939
Eu ×1 at 0.4530 0.4826 0.0198
Cu ×1 at 0.0046 0.0374 0.9032
Cu ×1 at 0.8999 0.9269 0.1383
Cu ×1 at 0.5190 0.2269 0.5687
Cu ×1 at 0.7499 0.7897 0.4295
O ×1 at 0.1557 0.1526 0.6787
O ×1 at 0.8360 0.8525 0.2967
O ×1 at 0.9095 0.4370 0.1168
O ×1 at 0.0036 0.5361 0.9059
O ×1 at 0.7621 0.2843 0.4415
O ×1 at 0.5917 0.7269 0.5661
O ×1 at 0.5031 0.0355 0.9070
O ×1 at 0.4095 0.9369 0.1170
Volume 208.2 Å³ per formula unit, formation energy -2893 kJ/mol

CuCrHfS4
Space group Pnma (No. 62), 28 atoms in the conventional cell
Cell: a = 11.547 Å, b = 3.544 Å, c = 12.259 Å
Hf ×4 at 0.6472 0.2500 0.6817
Cr ×4 at 0.6096 0.2500 0.0665
Cu ×4 at 0.6160 0.7500 0.4764
S ×4 at 0.5023 0.7500 0.6295
S ×4 at 0.5239 0.2500 0.8845
S ×4 at 0.7170 0.2500 0.2410
S ×4 at 0.7413 0.7500 0.0062
Volume 125.4 Å³ per formula unit, formation energy -717 kJ/mol

Tl2PbHfSe4
Space group C2/c (No. 15), 32 atoms in the conventional cell
Cell: a = 15.805 Å, b = 8.452 Å, c = 6.964 Å, β = 109.17 °
Hf ×4 at 0.0000 0.1232 0.2500
Tl ×8 at 0.2514 0.8730 0.2696
Pb ×4 at 0.5000 0.1227 0.2500
Se ×8 at 0.4004 0.6030 0.4962
Se ×8 at 0.3907 0.8428 0.0330
Volume 219.7 Å³ per formula unit, formation energy -669 kJ/mol

K2Fe2Nb4O13
Space group C2/m (No. 12), 42 atoms in the conventional cell
Cell: a = 15.979 Å, b = 3.863 Å, c = 9.467 Å, β = 99.46 °
K ×4 at 0.4497 0.0000 0.2431
Nb ×4 at 0.1632 0.0000 0.4378
Nb ×4 at 0.1193 0.0000 0.0838
Fe ×4 at 0.2356 0.0000 0.7652
O ×4 at 0.3759 0.0000 0.8830
O ×2 at 0.0000 0.0000 0.0000
O ×4 at 0.2989 0.0000 0.5593
O ×4 at 0.3353 0.5000 0.0768
O ×4 at 0.4301 0.5000 0.6987
O ×4 at 0.2278 0.0000 0.2425
O ×4 at 0.3756 0.5000 0.3934
Volume 288.3 Å³ per formula unit, formation energy -5152 kJ/mol